## Polymorphs of MgCu2O3 (calculated, machine-learned potential, ±4 kJ/mol)

A) P4/mmm, 66.0 Å³ per formula unit, energy above the lowest 171.6 kJ/mol
   Mg: 6 O at 1.90–2.08 Å
   Cu: 4 O at 1.90–2.08 Å
   O: 2 Cu at 1.90 Å, 2 Mg at 2.08 Å
   O: 2 Mg at 1.90 Å, 4 Cu at 2.08 Å
B) Pmmn, 58.5 Å³ per formula unit, energy above the lowest 0.0 kJ/mol
   Mg: 6 O at 2.01–2.15 Å
   Cu: 4 O at 1.92–2.00 Å
   O: 3 Cu at 1.94–2.00 Å, 2 Mg at 2.12–2.15 Å
   O: 2 Cu at 1.92 Å, 2 Mg at 2.01 Å


## Polymorphs of MgCu2O4F2 (±6 kJ/mol)

A) P1, 105.8 Å³ per formula unit, relative energy 108.9 kJ/mol; a = 3.613 Å, b = 5.381 Å, c = 6.063 Å, α = 108.9 °, β = 98.6 °, γ = 102.4 °
   Mg: 4 O at 1.98–2.02 Å, 2 F at 1.99–2.16 Å
   Cu: 2 to 3 O at 1.89–1.94 Å, 1 to 2 F at 1.90–2.03 Å
   O: 1 O at 1.47 Å, 1 to 2 Cu at 1.89–1.94 Å, 0 to 2 Mg at 1.98–2.02 Å
   F: 1 to 2 Cu at 1.90–2.03 Å, 1 Mg at 1.99–2.16 Å
B) P1, 120.4 Å³ per formula unit, relative energy 154.9 kJ/mol; a = 2.902 Å, b = 5.491 Å, c = 7.679 Å, α = 79.7 °, β = 89.1 °, γ = 89.8 °
   Mg: 6 O at 1.91–2.49 Å
   Cu: 1 to 2 O at 1.77–1.92 Å, 3 F at 1.91–2.33 Å
   O: 0 to 2 Cu at 1.77–1.92 Å, 1 to 2 Mg at 1.91–2.49 Å, 0 to 1 O at 1.21 Å
   F: 3 Cu at 1.91–2.33 Å
C) Pm, 111.8 Å³ per formula unit, relative energy 0.0 kJ/mol; a = 6.280 Å, b = 2.976 Å, c = 6.331 Å, β = 109.1 °
   Mg: 4 F at 1.93–1.99 Å, 2 O at 2.10 Å
   Cu: 4 O at 1.92–1.97 Å, 0 to 1 F at 2.35 Å
   O: 1 O at 1.44 Å, 2 Cu at 1.92–1.97 Å, 0 to 1 Mg at 2.10 Å
   F: 2 Mg at 1.93–1.99 Å, 0 to 1 Cu at 2.35 Å


## Polymorphs of MgCu2P2O8 (±8 kJ/mol)

A) P1, 140.2 Å³ per formula unit, energy above the lowest 0.0 kJ/mol
   Mg: 5 O at 1.99–2.07 Å
   Cu: 4 to 5 O at 1.91–2.23 Å
   P: 4 O at 1.50–1.56 Å
   O: 1 P at 1.50–1.56 Å, 0 to 2 Cu at 1.91–2.23 Å, 0 to 1 Mg at 1.99–2.07 Å
B) C2, 140.5 Å³ per formula unit, energy above the lowest 93.7 kJ/mol
   Mg: 6 O at 2.03–2.29 Å
   Cu: 4 O at 1.86–2.02 Å
   P: 4 O at 1.52–1.55 Å
   O: 1 P at 1.52–1.55 Å, 1 Cu at 1.86–2.02 Å, 0 to 1 Mg at 2.03–2.29 Å


## Polymorphs of MgCu2Rh4O8 (±7 meV/atom)

1) R-3m, 160.1 Å³ per formula unit, relative energy 21 meV/atom
   Mg: 6 O at 2.20 Å
   Cu: 4 O at 1.84–2.18 Å
   Rh: 6 O at 1.98–2.13 Å
   O: 3 Rh at 1.98–2.13 Å, 1 Cu at 1.84–2.18 Å, 0 to 1 Mg at 2.20 Å

2) C2, 164.5 Å³ per formula unit, relative energy 0 meV/atom
   Mg: 6 O at 2.14–2.42 Å
   Cu: 2 O at 1.82–1.84 Å
   Rh: 6 O at 1.99–2.15 Å
   O: 3 Rh at 1.99–2.15 Å, 0 to 1 Mg at 2.14–2.42 Å, 0 to 1 Cu at 1.82–1.84 Å

3) F-43m, 187.3 Å³ per formula unit, relative energy 605 meV/atom
   Mg: 4 O at 1.84 Å
   Cu: 4 O at 2.09–2.24 Å
   Rh: 6 O at 2.01–2.32 Å
   O: 3 Rh at 2.01–2.32 Å, 1 Cu at 2.09–2.24 Å, 0 to 1 Mg at 1.84 Å


## Polymorphs of MgCu2Rh4S8 (±2 kcal/mol)

A) Cm, 253.3 Å³ per formula unit, energy above the lowest 19.8 kcal/mol; a = 12.136 Å, b = 7.057 Å, c = 7.333 Å, β = 126.2 °
   Mg: 4 S at 2.26–2.46 Å
   Cu: 3 to 4 S at 2.21–2.40 Å
   Rh: 6 S at 2.33–2.55 Å
   S: 0 to 1 Mg at 2.26–2.46 Å, 0 to 1 Cu at 2.21–2.40 Å, 3 Rh at 2.33–2.55 Å
B) F-43m, 265.8 Å³ per formula unit, energy above the lowest 106.5 kcal/mol; a = 10.206 Å
   Mg: 4 S at 2.20 Å
   Cu: 4 S at 2.22–2.46 Å
   Rh: 6 S at 2.32–2.63 Å
   S: 3 Rh at 2.32–2.63 Å, 1 Cu at 2.22–2.46 Å, 0 to 1 Mg at 2.20 Å
C) R-3m, 244.1 Å³ per formula unit, energy above the lowest 0.0 kcal/mol; a = 6.912 Å, c = 17.699 Å
   Mg: 6 S at 2.59 Å
   Cu: 4 S at 2.20–2.42 Å
   Rh: 6 S at 2.34–2.38 Å
   S: 3 Rh at 2.34–2.38 Å, 1 Cu at 2.20–2.42 Å, 0 to 1 Mg at 2.59 Å


## Polymorphs of MgCu2S4 (±7 meV/atom)

1) Pm, 118.9 Å³ per formula unit, relative energy 36 meV/atom
   Mg: 5 S at 2.49–2.56 Å
   Cu: 6 S at 2.29–2.57 Å
   Cu: 5 S at 2.34–2.63 Å
   S: 3 Cu at 2.29–2.34 Å, 2 Mg at 2.51 Å
   S: 1 S at 2.02 Å, 1 Mg at 2.49 Å, 2 Cu at 2.57 Å
   S: 1 S at 2.02 Å, 3 Cu at 2.54–2.63 Å
   S: 3 Cu at 2.32–2.36 Å, 2 Mg at 2.56 Å
2) P1, 121.7 Å³ per formula unit, relative energy 0 meV/atom
   Mg: 5 S at 2.41–2.64 Å
   Cu: 5 S at 2.30–2.43 Å
   Cu: 5 S at 2.34–2.66 Å
   S: 3 Cu at 2.36–2.40 Å, 2 Mg at 2.52–2.64 Å
   S: 1 S at 2.08 Å, 3 Cu at 2.31–2.66 Å
   S: 1 S at 2.08 Å, 1 Cu at 2.43 Å, 2 Mg at 2.44 Å
   S: 3 Cu at 2.30–2.35 Å, 1 Mg at 2.41 Å